# Crystal structures (computed, ±0.7 kcal/mol per atom)

Li5BiS4
Space group Pmmn (No. 59), 20 atoms in the conventional cell, origin choice 2
Cell: a = 7.661 Å, b = 9.297 Å, c = 5.544 Å
Li ×8 at 0.5199 0.5453 0.7450; neighbours 3 S at 2.41–2.45 Å
Li ×2 at 0.2500 0.7500 0.2781; neighbours 4 S at 2.40–2.42 Å
Bi ×2 at 0.7500 0.7500 0.3296; neighbours 4 S at 2.54–2.79 Å
S ×4 at 0.7500 0.4632 0.4765; neighbours 5 Li at 2.40–2.43 Å, 1 Bi at 2.79 Å
S ×4 at 0.5052 0.7500 0.0211; neighbours 3 Li at 2.42–2.45 Å, 1 Bi at 2.54 Å
Volume 197.4 Å³ per formula unit, formation energy -257 kcal/mol

---

Ca4MgAs4O27
Space group P1 (No. 1), 72 atoms in the conventional cell
Cell: a = 6.646 Å, b = 11.761 Å, c = 13.584 Å, α = 86.93 °, β = 78.09 °, γ = 84.32 °
Ca: neighbours 6 to 8 O at 2.24–3.15 Å
Mg: neighbours 5 O at 1.92–2.35 Å
As: neighbours 4 O at 1.64–1.90 Å
O: neighbours 0 to 1 As at 1.64–1.90 Å, 0 to 3 Ca at 2.24–3.15 Å, 0 to 2 O at 1.20–1.44 Å, 0 to 1 Mg at 1.92–2.35 Å
Volume 516.6 Å³ per formula unit, formation energy -1189 kcal/mol

---

CuCe2InSe5
Space group Pnma (No. 62), 36 atoms in the conventional cell
Cell: a = 11.967 Å, b = 4.061 Å, c = 17.329 Å
Ce ×4 at 0.6367 0.7500 0.9058; neighbours 8 Se at 2.99–3.30 Å
Ce ×4 at 0.5229 0.2500 0.3202; neighbours 8 Se at 3.01–3.27 Å
In ×4 at 0.1923 0.7500 0.3617; neighbours 6 Se at 2.66–2.86 Å
Cu ×4 at 0.5777 0.7500 0.5042; neighbours 4 Se at 2.40–2.58 Å
Se ×4 at 0.6093 0.2500 0.0368; neighbours 2 In at 2.86 Å, 3 Ce at 3.06–3.11 Å
Se ×4 at 0.7595 0.2500 0.2294; neighbours 2 In at 2.70 Å, 3 Ce at 3.24–3.30 Å
Se ×4 at 0.0150 0.2500 0.6940; neighbours 1 In at 2.66 Å, 4 Ce at 3.02–3.04 Å
Se ×4 at 0.1821 0.7500 0.1139; neighbours 1 Cu at 2.40 Å, 4 Ce at 2.99–3.01 Å
Se ×4 at 0.6004 0.2500 0.5794; neighbours 3 Cu at 2.43–2.58 Å, 1 In at 2.68 Å, 2 Ce at 3.05 Å
Volume 210.5 Å³ per formula unit, formation energy -316 kcal/mol

---

Li2CuSi2O6
Space group Fdd2 (No. 43), 88 atoms in the conventional cell
Cell: a = 7.391 Å, b = 19.016 Å, c = 6.822 Å
Li ×16 at 0.4726 0.8322 0.7864; neighbours 4 O at 1.91–2.11 Å
Cu ×8 at 0.5000 0.5000 0.3167; neighbours 4 O at 1.87–2.03 Å
Si ×16 at 0.5746 0.8315 0.2103; neighbours 4 O at 1.60–1.65 Å
O ×16 at 0.4872 0.7562 0.1624; neighbours 1 Si at 1.60 Å, 1 Cu at 1.87 Å, 1 Li at 1.91 Å
O ×16 at 0.2241 0.8328 0.8811; neighbours 1 Si at 1.61 Å, 2 Li at 1.93 Å, 1 Cu at 2.03 Å
O ×16 at 0.4100 0.8883 0.2540; neighbours 2 Si at 1.65 Å, 1 Li at 2.11 Å
Volume 119.8 Å³ per formula unit, formation energy -646 kcal/mol